Crystal structures (calculated, ±0.6 kJ/mol per atom)

### Gd
Space group P6_3/mmc (No. 194), 4 atoms in the conventional cell
Cell: a = 3.585 Å, c = 11.585 Å
Gd ×2 at 0.0000 0.0000 0.0000; neighbours 12 Gd at 3.56–3.59 Å
Gd ×2 at 0.3333 0.6667 0.2500; neighbours 12 Gd at 3.56–3.59 Å
Volume 32.2 Å³ per formula unit, formation energy 1 kJ/mol
Same arrangement of atoms: Na, Sr, Tc, Ag

---

### Gd
Space group Fm-3m (No. 225), 4 atoms in the conventional cell
Cell: a = 5.048 Å
Gd ×4 at 0.0000 0.0000 0.0000; neighbours 12 Gd at 3.57 Å
Volume 32.2 Å³ per formula unit, formation energy 3 kJ/mol
Same arrangement of atoms: Pd, Tl, Li, Sm

* * *

Crystal structures (±1.2 kcal/mol per atom)

Gd5Ge4
Space group Pnma (No. 62), 36 atoms in the conventional cell
Cell: a = 7.639 Å, b = 14.774 Å, c = 7.750 Å
Gd ×8 at 0.9817 0.0982 0.8203
Gd ×8 at 0.6285 0.1172 0.1623
Gd ×4 at 0.2033 0.7500 0.4999
Ge ×8 at 0.7870 0.0437 0.4663
Ge ×4 at 0.0765 0.7500 0.8896
Ge ×4 at 0.3188 0.7500 0.1332
Volume 218.7 Å³ per formula unit, formation energy -197 kcal/mol

GdGe
Space group Cmcm (No. 63), 8 atoms in the conventional cell
Cell: a = 4.290 Å, b = 10.757 Å, c = 3.977 Å
Gd ×4 at 0.0000 0.3608 0.7500
Ge ×4 at 0.0000 0.0823 0.7500
Volume 45.9 Å³ per formula unit, formation energy -45 kcal/mol

GdIrGe
Space group Pnma (No. 62), 12 atoms in the conventional cell
Cell: a = 6.929 Å, b = 4.289 Å, c = 7.555 Å
Gd ×4 at 0.0025 0.7500 0.1896
Ge ×4 at 0.2951 0.7500 0.8908
Ir ×4 at 0.1575 0.7500 0.5665
Volume 56.1 Å³ per formula unit, formation energy -66 kcal/mol

KGdGeS4
Space group P2_1 (No. 4), 14 atoms in the conventional cell
Cell: a = 6.480 Å, b = 6.627 Å, c = 8.539 Å, β = 107.95 °
K ×2 at 0.2356 0.4916 0.9368
Gd ×2 at 0.2702 0.5078 0.4475
Ge ×2 at 0.2794 0.9733 0.6792
S ×2 at 0.9297 0.4112 0.5742
S ×2 at 0.0791 0.9705 0.8418
S ×2 at 0.4852 0.2445 0.7078
S ×2 at 0.4715 0.2341 0.2756
Volume 174.4 Å³ per formula unit, formation energy -237 kcal/mol

Gd2MoGeO8
Space group I-4 (No. 82), 24 atoms in the conventional cell
Cell: a = 5.116 Å, c = 11.132 Å
Gd ×2 at 0.0000 0.0000 0.5000
Gd ×2 at 0.5000 0.0000 0.2500
Ge ×2 at 0.5000 0.5000 0.5000
Mo ×2 at 0.5000 0.0000 0.7500
O ×8 at 0.2590 0.6635 0.5865
O ×8 at 0.8476 0.2439 0.3318
Volume 145.7 Å³ per formula unit, formation energy -804 kcal/mol

NaGd3GeS7
Space group P6_3 (No. 173), 24 atoms in the conventional cell
Cell: a = 9.984 Å, c = 5.724 Å
Na ×2 at 0.0000 0.0000 0.9755
Gd ×6 at 0.1298 0.3610 0.2477
Ge ×2 at 0.3333 0.6667 0.8310
S ×2 at 0.3333 0.6667 0.4512
S ×6 at 0.8339 0.0959 0.2234
S ×6 at 0.4819 0.8981 0.9897
Volume 247.1 Å³ per formula unit, formation energy -494 kcal/mol